## Crystal structure (calculated, from a machine-learned potential, ±3 kJ/mol per atom)

Bi12AsO20
Space group I23 (No. 197), 66 atoms in the conventional cell
Cell: a = 10.152 Å
Bi ×24 at 0.8240 0.4778 0.3246; neighbours 5 O at 2.10–2.73 Å
As ×2 at 0.0000 0.0000 0.0000; neighbours 4 O at 1.69 Å
O ×8 at 0.6982 0.3018 0.3018; neighbours 3 Bi at 2.21 Å
O ×24 at 0.8656 0.2512 0.5101; neighbours 3 Bi at 2.10–2.59 Å
O ×8 at 0.9037 0.0963 0.0963; neighbours 1 As at 1.69 Å, 3 Bi at 2.73 Å
Volume 523.2 Å³ per formula unit, formation energy -3913 kJ/mol
Same arrangement of atoms: Bi12SiO20, Bi12RuO20, CoBi12O20, Bi12GeO20